## Relaxed crystal structures (calculated, from a machine-learned potential, ±4 kJ/mol per atom)

LiSnP4O12
Space group P1 (No. 1), 36 atoms in the conventional cell
Cell: a = 7.356 Å, b = 7.409 Å, c = 9.953 Å, α = 98.26 °, β = 107.80 °, γ = 109.85 °
Li ×1 at 0.7552 0.0065 0.7770; neighbours 4 O at 1.85–2.43 Å
Li ×1 at 0.2703 0.9616 0.2486; neighbours 3 O at 1.83–1.96 Å
Sn ×1 at 0.4944 0.4862 0.4865; neighbours 6 O at 2.00–2.03 Å
Sn ×1 at 0.4754 0.9907 0.9933; neighbours 6 O at 2.22–2.69 Å
P ×1 at 0.5089 0.6814 0.2001; neighbours 4 O at 1.48–1.59 Å
P ×1 at 0.7883 0.7343 0.0122; neighbours 4 O at 1.46–1.63 Å
P ×1 at 0.1992 0.7338 0.4771; neighbours 4 O at 1.45–1.60 Å
P ×1 at 0.9860 0.6727 0.6879; neighbours 4 O at 1.46–1.58 Å
P ×1 at 0.9877 0.3061 0.3139; neighbours 4 O at 1.46–1.59 Å
P ×1 at 0.7859 0.2398 0.5264; neighbours 4 O at 1.45–1.61 Å
P ×1 at 0.2370 0.3109 0.9749; neighbours 4 O at 1.45–1.62 Å
P ×1 at 0.5071 0.3419 0.8068; neighbours 4 O at 1.49–1.58 Å
O ×1 at 0.5676 0.5939 0.3262; neighbours 1 P at 1.51 Å, 1 Sn at 2.02 Å
O ×1 at 0.6875 0.8255 0.9048; neighbours 1 P at 1.49 Å, 1 Li at 2.02 Å, 1 Sn at 2.56 Å
O ×1 at 0.6720 0.6949 0.1273; neighbours 2 P at 1.56–1.63 Å
O ×1 at 0.0121 0.8233 0.0992; neighbours 1 P at 1.46 Å, 1 Li at 1.84 Å
O ×1 at 0.7756 0.6839 0.6308; neighbours 1 P at 1.51 Å, 1 Sn at 2.00 Å
O ×1 at 0.7208 0.5060 0.9238; neighbours 2 P at 1.57–1.62 Å
O ×1 at 0.6083 0.2845 0.4327; neighbours 1 P at 1.52 Å, 1 Sn at 2.03 Å
O ×1 at 0.2340 0.8995 0.4124; neighbours 1 P at 1.45 Å, 1 Li at 1.83 Å
O ×1 at 0.1090 0.7770 0.5961; neighbours 2 P at 1.57 Å
O ×1 at 0.1103 0.7680 0.8440; neighbours 1 P at 1.46 Å, 1 Sn at 2.45 Å
O ×1 at 0.0154 0.5310 0.3635; neighbours 2 P at 1.59 Å
O ×1 at 0.5123 0.1442 0.8158; neighbours 1 P at 1.49 Å, 1 Sn at 2.27 Å, 1 Li at 2.43 Å
O ×1 at 0.4871 0.8711 0.2369; neighbours 1 P at 1.48 Å, 1 Li at 1.96 Å, 1 Sn at 2.69 Å
O ×1 at 0.9543 0.4471 0.6451; neighbours 2 P at 1.58–1.61 Å
O ×1 at 0.8325 0.2111 0.1644; neighbours 1 P at 1.46 Å, 1 Sn at 2.45 Å
O ×1 at 0.9141 0.2070 0.4299; neighbours 2 P at 1.58 Å
O ×1 at 0.7391 0.0802 0.5962; neighbours 1 P at 1.45 Å, 1 Li at 1.94 Å
O ×1 at 0.3809 0.6812 0.5498; neighbours 1 P at 1.52 Å, 1 Sn at 2.02 Å
O ×1 at 0.2926 0.5249 0.0770; neighbours 2 P at 1.59 Å
O ×1 at 0.2026 0.3043 0.3425; neighbours 1 P at 1.52 Å, 1 Sn at 2.02 Å
O ×1 at 0.0111 0.2065 0.9027; neighbours 1 P at 1.45 Å, 1 Li at 1.85 Å
O ×1 at 0.3326 0.3762 0.8538; neighbours 2 P at 1.58–1.62 Å
O ×1 at 0.3687 0.2211 0.0639; neighbours 1 P at 1.50 Å, 1 Sn at 2.22 Å
O ×1 at 0.4642 0.3718 0.6564; neighbours 1 P at 1.50 Å, 1 Sn at 2.03 Å
Volume 233.4 Å³ per formula unit, formation energy -4067 kJ/mol

CrTaO4
Space group Pbcn (No. 60), 24 atoms in the conventional cell
Cell: a = 4.397 Å, b = 11.739 Å, c = 4.946 Å
Ta ×4 at 0.5000 0.4229 0.7500; neighbours 6 O at 1.90–2.07 Å, 1 Cr at 2.87 Å
Cr ×4 at 0.5000 0.1781 0.7500; neighbours 6 O at 2.00–2.03 Å, 1 Ta at 2.87 Å
O ×8 at 0.7367 0.3081 0.9195; neighbours 1 Ta at 1.90 Å, 2 Cr at 2.01–2.03 Å
O ×8 at 0.7436 0.4436 0.4168; neighbours 2 Ta at 1.98–2.07 Å, 1 Cr at 2.00 Å
Volume 63.8 Å³ per formula unit, formation energy -1570 kJ/mol

LiPu2TeO2
Space group I4/mmm (No. 139), 12 atoms in the conventional cell
Cell: a = 3.971 Å, c = 15.845 Å
Li ×2 at 0.0000 0.0000 0.5000; neighbours 4 Te at 2.81 Å
Pu ×4 at 0.5000 0.5000 0.8238; neighbours 4 O at 2.30 Å, 4 Te at 3.96 Å
Te ×2 at 0.0000 0.0000 0.0000; neighbours 4 Li at 2.81 Å, 8 Pu at 3.96 Å
O ×4 at 0.5000 0.0000 0.7500; neighbours 4 Pu at 2.30 Å
Volume 124.9 Å³ per formula unit, formation energy -1259 kJ/mol